Crystal structures (calculated, ±4 kJ/mol per atom)

### BaTa4O11
Space group P6_322 (No. 182), 32 atoms in the conventional cell
Cell: a = 6.279 Å, c = 12.440 Å
Ba ×2; neighbours 8 O at 2.59–2.69 Å
Ta ×6; neighbours 7 O at 1.95–2.49 Å
Ta ×2; neighbours 6 O at 1.98 Å
O ×6; neighbours 3 Ta at 1.99–2.49 Å
O ×12; neighbours 2 Ta at 1.95–1.98 Å, 1 Ba at 2.59 Å
O ×4; neighbours 3 Ta at 2.07 Å, 1 Ba at 2.69 Å
Volume 212.4 Å³ per formula unit, formation energy -4907 kJ/mol
Same arrangement of atoms: CaTa4O11, SrTa4O11

### Tb2B4O9
Space group C2/c (No. 15), 300 atoms in the conventional cell
Cell: a = 25.149 Å, b = 4.393 Å, c = 24.727 Å, β = 99.88 °
Tb ×8; neighbours 10 O at 2.29–2.99 Å
Tb ×8; neighbours 9 O at 2.22–3.07 Å
Tb ×8; neighbours 10 O at 2.29–3.17 Å
Tb ×8; neighbours 11 O at 2.27–3.24 Å
Tb ×8; neighbours 11 O at 2.28–3.10 Å
B ×8; neighbours 4 O at 1.42–1.52 Å
B ×8; neighbours 4 O at 1.44–1.50 Å
B ×8; neighbours 4 O at 1.43–1.49 Å
B ×8; neighbours 4 O at 1.39–1.57 Å
B ×8; neighbours 4 O at 1.43–1.49 Å
B ×8; neighbours 4 O at 1.48–1.51 Å
B ×8; neighbours 4 O at 1.42–1.49 Å
B ×8; neighbours 4 O at 1.41–1.50 Å
B ×8; neighbours 4 O at 1.45–1.49 Å
B ×8; neighbours 4 O at 1.41–1.50 Å
O ×8; neighbours 2 B at 1.46 Å, 2 Tb at 2.42–2.54 Å
O ×8; neighbours 2 B at 1.48 Å, 2 Tb at 2.71–3.17 Å
O ×8; neighbours 1 B at 1.41 Å, 3 Tb at 2.29–2.53 Å
O ×8; neighbours 2 B at 1.45–1.47 Å, 3 Tb at 2.38–3.24 Å
O ×8; neighbours 1 B at 1.42 Å, 3 Tb at 2.35–2.57 Å
O ×4; neighbours 2 B at 1.50 Å, 2 Tb at 2.40 Å
O ×8; neighbours 2 B at 1.48 Å, 2 Tb at 2.28–2.58 Å
O ×8; neighbours 2 B at 1.49 Å, 2 Tb at 2.40–2.71 Å
O ×8; neighbours 1 B at 1.44 Å, 3 Tb at 2.30–2.45 Å
O ×8; neighbours 2 B at 1.51–1.57 Å, 2 Tb at 2.33–2.48 Å
O ×8; neighbours 1 B at 1.41 Å, 3 Tb at 2.38–2.46 Å
O ×8; neighbours 2 B at 1.47–1.53 Å, 2 Tb at 2.42–2.57 Å
O ×8; neighbours 2 B at 1.49 Å, 1 Tb at 2.28 Å
O ×8; neighbours 2 B at 1.43–1.47 Å, 2 Tb at 2.27–3.21 Å
O ×8; neighbours 1 B at 1.39 Å, 3 Tb at 2.29–3.10 Å
O ×8; neighbours 2 B at 1.42–1.50 Å, 2 Tb at 2.29–2.81 Å
O ×8; neighbours 2 B at 1.49 Å, 2 Tb at 2.42–2.70 Å
O ×8; neighbours 2 B at 1.45–1.50 Å, 3 Tb at 2.22–3.07 Å
O ×8; neighbours 2 B at 1.46–1.49 Å, 2 Tb at 2.46–2.65 Å
O ×8; neighbours 2 B at 1.43–1.50 Å, 2 Tb at 2.37–2.76 Å
O ×8; neighbours 2 B at 1.47 Å, 2 Tb at 2.34–2.61 Å
O ×8; neighbours 2 B at 1.46–1.52 Å, 2 Tb at 2.41–2.50 Å
O ×8; neighbours 2 B at 1.45–1.49 Å, 2 Tb at 2.48–2.76 Å
Volume 134.6 Å³ per formula unit, formation energy -4636 kJ/mol

### Y3BCl3
Space group I4_132 (No. 214), 56 atoms in the conventional cell
Cell: a = 10.757 Å
Y ×24; neighbours 2 B at 2.54 Å, 4 Cl at 2.79–2.85 Å
B ×8; neighbours 6 Y at 2.54 Å
Cl ×24; neighbours 4 Y at 2.79–2.85 Å
Volume 155.6 Å³ per formula unit, formation energy -1191 kJ/mol
Same arrangement of atoms: Sr3SbI3, La3SiI3, Gd3CCl3, Pr3AsBr3

### Cs2PaF7
Space group C2/c (No. 15), 40 atoms in the conventional cell
Cell: a = 14.364 Å, b = 7.227 Å, c = 8.180 Å, β = 122.86 °
Cs ×8; neighbours 10 F at 2.94–3.35 Å
Pa ×4; neighbours 9 F at 2.15–2.50 Å
F ×8; neighbours 2 Pa at 2.27–2.50 Å, 2 Cs at 2.94–3.32 Å
F ×8; neighbours 1 Pa at 2.16 Å, 3 Cs at 3.02–3.19 Å
F ×8; neighbours 1 Pa at 2.15 Å, 3 Cs at 2.97–3.07 Å
F ×4; neighbours 1 Pa at 2.21 Å, 4 Cs at 2.97–3.35 Å
Volume 178.3 Å³ per formula unit, formation energy -3603 kJ/mol

### La2Se3O9
Space group Pnma (No. 62), 56 atoms in the conventional cell
Cell: a = 8.411 Å, b = 14.199 Å, c = 7.064 Å
La ×8; neighbours 10 O at 2.47–2.80 Å
Se ×8; neighbours 3 O at 1.68–1.72 Å
Se ×4; neighbours 3 O at 1.69 Å
O ×8; neighbours 1 Se at 1.70 Å, 2 La at 2.50–2.55 Å
O ×4; neighbours 1 Se at 1.69 Å, 2 La at 2.80 Å
O ×8; neighbours 1 Se at 1.68 Å, 2 La at 2.47–2.65 Å
O ×8; neighbours 1 Se at 1.69 Å, 2 La at 2.55–2.65 Å
O ×8; neighbours 1 Se at 1.72 Å, 3 La at 2.57–2.73 Å
Volume 210.9 Å³ per formula unit, formation energy -2900 kJ/mol

### YMo6S8
Space group R-3 (No. 148), 45 atoms in the conventional cell
Cell: a = 9.010 Å, c = 11.311 Å
Y ×3; neighbours 8 S at 2.70–2.93 Å
Mo ×18; neighbours 5 S at 2.40–2.57 Å, 4 Mo at 2.65–2.70 Å
S ×6; neighbours 3 Mo at 2.40 Å, 1 Y at 2.70 Å
S ×18; neighbours 4 Mo at 2.44–2.57 Å, 1 Y at 2.93 Å
Volume 265.1 Å³ per formula unit, formation energy -1503 kJ/mol
Same arrangement of atoms: VMo6Se8, TiMo6Se8, PbMo6Se8, LuMo6Se8

### AgCuS
Space group P4/nmm (No. 129), 6 atoms in the conventional cell
Cell: a = 3.901 Å, c = 6.167 Å
Cu ×2; neighbours 4 S at 2.43 Å
Ag ×2; neighbours 5 S at 2.58–2.84 Å
S ×2; neighbours 4 Cu at 2.43 Å, 5 Ag at 2.58–2.84 Å
Volume 46.9 Å³ per formula unit, formation energy -52 kJ/mol

### Na4Zr2Si3O12
Space group R-3c (No. 167), 126 atoms in the conventional cell
Cell: a = 9.190 Å, c = 21.918 Å
Na ×6; neighbours 6 O at 2.44 Å
Na ×18; neighbours 6 O at 2.52–2.60 Å
Zr ×12; neighbours 6 O at 2.03–2.13 Å
Si ×18; neighbours 4 O at 1.62 Å
O ×36; neighbours 1 Si at 1.62 Å, 1 Zr at 2.03 Å, 1 Na at 2.60 Å
O ×36; neighbours 1 Si at 1.62 Å, 1 Zr at 2.13 Å, 3 Na at 2.44–2.54 Å
Volume 267.2 Å³ per formula unit, formation energy -6257 kJ/mol
Same arrangement of atoms: Na4Hf2Si3O12, Na4Hf2Ge3O12

* * *

Crystal structures (±5 kJ/mol per atom)

### CoH4N2SO4
Space group Pccn (No. 56), 48 atoms in the conventional cell
Cell: a = 6.245 Å, b = 7.582 Å, c = 8.818 Å
Co ×4 at 0.5000 0.5000 0.5000
H ×8 at 0.8110 0.3802 0.6816
H ×8 at 0.8878 0.3694 0.5047
S ×4 at 0.2500 0.2500 0.7577
N ×8 at 0.7623 0.3454 0.5755
O ×8 at 0.4404 0.2193 0.8535
O ×8 at 0.2847 0.4072 0.6631
Volume 104.4 Å³ per formula unit, formation energy -1027 kJ/mol

### Sr2GaTi2O7
Space group Ima2 (No. 46), 48 atoms in the conventional cell
Cell: a = 21.267 Å, b = 5.639 Å, c = 5.530 Å
Sr ×8 at 0.6477 0.0163 0.4906
Ti ×8 at 0.4258 0.0016 0.9751
Ga ×4 at 0.7500 0.5757 0.4668
O ×8 at 0.5709 0.2607 0.2598
O ×4 at 0.7500 0.6386 0.1363
O ×8 at 0.3277 0.5508 0.5295
O ×8 at 0.4188 0.2559 0.2579
Volume 165.8 Å³ per formula unit, formation energy -3320 kJ/mol

### Li9CrN5
Space group P-1 (No. 2), 30 atoms in the conventional cell
Cell: a = 5.845 Å, b = 6.750 Å, c = 7.535 Å, α = 77.35 °, β = 74.64 °, γ = 73.63 °
Li ×2 at 0.7554 0.2597 0.2047
Li ×2 at 0.6269 0.8540 0.9356
Li ×2 at 0.9135 0.0565 0.8555
Li ×2 at 0.8286 0.1624 0.5325
Li ×2 at 0.6017 0.3717 0.9323
Li ×2 at 0.1459 0.3603 0.4281
Li ×2 at 0.0881 0.4475 0.1334
Li ×2 at 0.5477 0.9229 0.6436
Li ×2 at 0.4540 0.5194 0.3559
Cr ×2 at 0.7541 0.7518 0.2521
N ×2 at 0.5904 0.6547 0.8021
N ×2 at 0.5506 0.1642 0.7785
N ×2 at 0.8006 0.4931 0.3725
N ×2 at 0.9563 0.7595 0.0337
N ×2 at 0.8144 0.9210 0.3781
Volume 135.8 Å³ per formula unit, formation energy -890 kJ/mol

### ZnCu3Sn4O12
Space group P1 (No. 1), 20 atoms in the conventional cell
Cell: a = 6.552 Å, b = 6.556 Å, c = 6.579 Å, α = 109.16 °, β = 109.19 °, γ = 108.87 °
Zn ×1 at 0.1008 0.1119 0.1150
Cu ×1 at 0.4870 0.4934 0.0023
Cu ×1 at 0.0041 0.4863 0.4928
Cu ×1 at 0.4914 0.0027 0.4862
Sn ×1 at 0.9937 0.5000 0.9914
Sn ×1 at 0.9920 0.9929 0.5011
Sn ×1 at 0.4980 0.9914 0.9922
Sn ×1 at 0.5241 0.5231 0.5227
O ×1 at 0.1808 0.2994 0.4770
O ×1 at 0.8249 0.6702 0.4947
O ×1 at 0.1797 0.6744 0.8545
O ×1 at 0.6755 0.8559 0.1801
O ×1 at 0.4972 0.8247 0.6718
O ×1 at 0.8541 0.1796 0.6742
O ×1 at 0.2976 0.4716 0.1776
O ×1 at 0.4685 0.1767 0.2953
O ×1 at 0.8386 0.2833 0.1252
O ×1 at 0.2925 0.1288 0.8323
O ×1 at 0.1256 0.8344 0.2879
O ×1 at 0.6738 0.4993 0.8258
Volume 220.7 Å³ per formula unit, formation energy -2958 kJ/mol